Mixtures of solids and their lowest-energy products at 0 K (calculated, machine-learned potential)

WF6 + XeF2: no products of lower energy found
MnBr2 + DyBr3: no products of lower energy found